# Crystal structure (calculated, ±1.2 kcal/mol per atom)

Mg3Dy4Co2
Space group P2/m (No. 10), 9 atoms in the conventional cell
Cell: a = 7.453 Å, b = 3.684 Å, c = 8.126 Å, β = 109.56 °
Dy ×2 at 0.4039 0.5000 0.2744; neighbours 2 Co at 2.66 Å, 6 Mg at 3.15–3.41 Å, 6 Dy at 3.46–4.00 Å
Dy ×2 at 0.8960 0.5000 0.1784; neighbours 4 Co at 2.84–2.89 Å, 6 Mg at 3.37–3.50 Å, 6 Dy at 3.60–4.00 Å
Mg ×2 at 0.2076 0.0000 0.4985; neighbours 1 Co at 3.06 Å, 1 Mg at 3.10 Å, 8 Dy at 3.26–3.50 Å
Mg ×1 at 0.5000 0.0000 0.0000; neighbours 2 Co at 3.01 Å, 8 Dy at 3.15–3.37 Å
Co ×2 at 0.1513 0.0000 0.1075; neighbours 1 Co at 2.35 Å, 6 Dy at 2.66–2.89 Å, 2 Mg at 3.01–3.06 Å
Volume 210.2 Å³ per formula unit, formation energy −32 kcal/mol